Crystal structures (computed, ±1.2 kcal/mol per atom)

### Co3H48P4N2O30
Space group C2/m (No. 12), 174 atoms in the conventional cell
Cell: a = 33.963 Å, b = 6.997 Å, c = 6.152 Å, β = 91.87 °
Co ×4 at 0.3334 0.5000 0.7490
Co ×2 at 0.5000 0.0000 0.5000
P ×4 at 0.4539 0.5000 0.1583
P ×4 at 0.2947 0.0000 0.1206
H ×4 at 0.4947 0.5000 0.1877
H ×4 at 0.2772 0.0000 0.9129
H ×8 at 0.2967 0.3852 0.1187
H ×8 at 0.2675 0.2993 0.7010
H ×8 at 0.2927 0.2444 0.5014
H ×4 at 0.3459 0.5000 0.3046
H ×4 at 0.3885 0.5000 0.4190
H ×8 at 0.3584 0.8201 0.9379
H ×8 at 0.3973 0.7010 0.9156
H ×8 at 0.0442 0.1825 0.4545
H ×8 at 0.0396 0.2558 0.2139
H ×8 at 0.4533 0.8848 0.1569
H ×4 at 0.3657 0.0000 0.3483
H ×8 at 0.3788 0.1182 0.5820
H ×4 at 0.4126 0.0000 0.4423
N ×4 at 0.3838 0.0000 0.4878
O ×8 at 0.4429 0.6805 0.0315
O ×4 at 0.4377 0.5000 0.3866
O ×4 at 0.3393 0.0000 0.0928
O ×8 at 0.2809 0.8183 0.2332
O ×4 at 0.3106 0.5000 0.0666
O ×8 at 0.2948 0.2859 0.6538
O ×4 at 0.3601 0.5000 0.4446
O ×8 at 0.3714 0.7260 0.8443
O ×8 at 0.0351 0.2911 0.3649
O ×4 at 0.4580 0.0000 0.2464
Volume 730.7 Å³ per formula unit, formation energy -2437 kcal/mol

---

### CoH16P3N4O11
Space group P2_1/c (No. 14), 140 atoms in the conventional cell
Cell: a = 7.189 Å, b = 13.872 Å, c = 13.684 Å, β = 118.30 °
Co ×4 at 0.9803 0.1008 0.2161
P ×4 at 0.8541 0.1730 0.9610
P ×4 at 0.6878 0.3404 0.0254
P ×4 at 0.5302 0.2031 0.1271
H ×4 at 0.0280 0.1417 0.4003
H ×4 at 0.0066 0.0242 0.3865
H ×4 at 0.2332 0.0763 0.4150
H ×4 at 0.2300 0.2316 0.3354
H ×4 at 0.2278 0.2323 0.2154
H ×4 at 0.0251 0.2766 0.2265
H ×4 at 0.2228 0.0242 0.1581
H ×4 at 0.3583 0.0638 0.2872
H ×4 at 0.2236 0.9637 0.2635
H ×4 at 0.8848 0.9269 0.1624
H ×4 at 0.7727 0.9646 0.2375
H ×4 at 0.6752 0.9963 0.1065
H ×4 at 0.3213 0.0029 0.6029
H ×4 at 0.3040 0.1110 0.6300
H ×4 at 0.5774 0.1794 0.7944
H ×4 at 0.2401 0.1330 0.0134
N ×4 at 0.0730 0.0834 0.3712
N ×4 at 0.1349 0.2224 0.2526
N ×4 at 0.2221 0.0307 0.2317
N ×4 at 0.8117 0.9835 0.1773
O ×4 at 0.8879 0.1135 0.0590
O ×4 at 0.6327 0.1434 0.8655
O ×4 at 0.0222 0.1683 0.9263
O ×4 at 0.8367 0.2848 0.9856
O ×4 at 0.5544 0.4091 0.9367
O ×4 at 0.8197 0.3744 0.1406
O ×4 at 0.5340 0.2550 0.0230
O ×4 at 0.3885 0.1135 0.0703
O ×4 at 0.4294 0.2710 0.1731
O ×4 at 0.7447 0.1701 0.2109
O ×4 at 0.2417 0.0477 0.6236
Volume 300.4 Å³ per formula unit, formation energy -1003 kcal/mol

---

### CoH10P2N2O8
Space group P2_1/c (No. 14), 92 atoms in the conventional cell
Cell: a = 6.326 Å, b = 10.396 Å, c = 12.810 Å, β = 104.33 °
Co ×4 at 0.9509 0.6943 0.8488
P ×4 at 0.7261 0.9683 0.8946
P ×4 at 0.9614 0.6893 0.5834
H ×4 at 0.6953 0.5399 0.5698
H ×4 at 0.6717 0.1878 0.8846
H ×4 at 0.9530 0.9428 0.5988
H ×4 at 0.9217 0.9618 0.7154
H ×4 at 0.3472 0.8260 0.8719
H ×4 at 0.3623 0.7157 0.9575
H ×4 at 0.6001 0.5578 0.7610
H ×4 at 0.5130 0.6499 0.8383
H ×4 at 0.4386 0.9219 0.6112
H ×4 at 0.6288 0.8220 0.6344
N ×4 at 0.7849 0.5802 0.5217
N ×4 at 0.7935 0.1215 0.8907
O ×4 at 0.8627 0.8889 0.8386
O ×4 at 0.4814 0.9665 0.8529
O ×4 at 0.9689 0.8049 0.5135
O ×4 at 0.8957 0.7198 0.6853
O ×4 at 0.9300 0.0074 0.6501
O ×4 at 0.2965 0.7389 0.8824
O ×4 at 0.6411 0.6021 0.8309
O ×4 at 0.4786 0.8357 0.5947
Volume 204.1 Å³ per formula unit, formation energy -676 kcal/mol